## Relaxed crystal structures (calculated, ±3 kJ/mol per atom)

NiMn5B2O10
Space group Pmc2_1 (No. 26), 36 atoms in the conventional cell
Cell: a = 2.986 Å, b = 9.355 Å, c = 12.806 Å
Mn ×2 at 0.5000 0.2524 0.5002
Mn ×2 at 0.0000 0.2541 0.0007
Mn ×2 at 0.5000 0.2434 0.7759
Mn ×2 at 0.0000 0.5098 0.8805
Mn ×2 at 0.0000 0.9973 0.1164
Ni ×2 at 0.5000 0.2520 0.2223
B ×2 at 0.0000 0.4785 0.6404
B ×2 at 0.0000 0.0299 0.3609
O ×2 at 0.0000 0.4084 0.5458
O ×2 at 0.0000 0.0994 0.4554
O ×2 at 0.0000 0.1183 0.8591
O ×2 at 0.0000 0.3731 0.1455
O ×2 at 0.0000 0.4003 0.7317
O ×2 at 0.0000 0.1068 0.2681
O ×2 at 0.5000 0.3757 0.9174
O ×2 at 0.5000 0.1316 0.0846
O ×2 at 0.5000 0.1290 0.6408
O ×2 at 0.5000 0.3645 0.3541
Volume 178.9 Å³ per formula unit, formation energy −3815 kJ/mol

---

Ni5MnB2O10
Space group Pmc2_1 (No. 26), 36 atoms in the conventional cell
Cell: a = 2.920 Å, b = 9.062 Å, c = 12.351 Å
Mn ×2 at 0.5000 0.0094 0.6146
Ni ×2 at 0.0000 0.2537 0.4987
Ni ×2 at 0.0000 0.2550 0.2209
Ni ×2 at 0.0000 0.2505 0.7810
Ni ×2 at 0.5000 0.7486 0.4995
Ni ×2 at 0.5000 0.4934 0.3861
B ×2 at 0.5000 0.5253 0.1389
B ×2 at 0.5000 0.9723 0.8612
O ×2 at 0.0000 0.6319 0.4193
O ×2 at 0.0000 0.8691 0.5797
O ×2 at 0.0000 0.3641 0.3576
O ×2 at 0.0000 0.1404 0.6430
O ×2 at 0.5000 0.6005 0.2356
O ×2 at 0.5000 0.8949 0.7654
O ×2 at 0.5000 0.3728 0.1396
O ×2 at 0.5000 0.1245 0.8602
O ×2 at 0.5000 0.4000 0.5419
O ×2 at 0.5000 0.1042 0.4570
Volume 163.4 Å³ per formula unit, formation energy −3108 kJ/mol

---

MnB4O16
Space group P-1 (No. 2), 42 atoms in the conventional cell
Cell: a = 7.262 Å, b = 7.875 Å, c = 10.316 Å, α = 88.06 °, β = 73.51 °, γ = 81.62 °
Mn ×2 at 0.2980 0.8583 0.7544
B ×2 at 0.1779 0.4507 0.0725
B ×2 at 0.0043 0.8508 0.4401
B ×2 at 0.0689 0.6586 0.2474
B ×2 at 0.1465 0.7473 0.0188
O ×2 at 0.2291 0.2871 0.0225
O ×2 at 0.1155 0.4898 0.2077
O ×2 at 0.0115 0.6979 0.3814
O ×2 at 0.8350 0.9103 0.5353
O ×2 at 0.1674 0.9298 0.3998
O ×2 at 0.1770 0.8782 0.9284
O ×2 at 0.1945 0.5790 0.9767
O ×2 at 0.6356 0.5944 0.3799
O ×2 at 0.0767 0.7878 0.1536
O ×2 at 0.5300 0.3436 0.7632
O ×2 at 0.4867 0.7222 0.7337
O ×2 at 0.1602 0.7984 0.6757
O ×2 at 0.7775 0.8505 0.8413
O ×2 at 0.3524 0.0415 0.7055
O ×2 at 0.4711 0.6268 0.3580
O ×2 at 0.3541 0.0348 0.1263
Volume 279.8 Å³ per formula unit, formation energy −2545 kJ/mol

---

MnB4O16
Space group P-1 (No. 2), 42 atoms in the conventional cell
Cell: a = 7.875 Å, b = 8.086 Å, c = 9.627 Å, α = 95.90 °, β = 99.95 °, γ = 110.22 °
Mn ×2 at 0.6452 0.8989 0.8438
B ×2 at 0.9363 0.2065 0.5721
B ×2 at 0.2078 0.4682 0.9233
B ×2 at 0.2091 0.2893 0.7309
B ×2 at 0.9778 0.1768 0.8219
O ×2 at 0.8203 0.1795 0.4401
O ×2 at 0.1279 0.2798 0.5896
O ×2 at 0.3072 0.4540 0.8190
O ×2 at 0.2903 0.6148 0.0309
O ×2 at 0.0367 0.3468 0.9183
O ×2 at 0.8710 0.0346 0.8984
O ×2 at 0.8557 0.1652 0.6849
O ×2 at 0.5318 0.2897 0.6473
O ×2 at 0.1409 0.1434 0.7942
O ×2 at 0.6697 0.8042 0.6614
O ×2 at 0.5003 0.7297 0.6728
O ×2 at 0.6149 0.7664 0.9536
O ×2 at 0.0389 0.7504 0.6741
O ×2 at 0.5238 0.0174 0.8479
O ×2 at 0.6540 0.4304 0.6493
O ×2 at 0.8694 0.2364 0.2083
Volume 278.9 Å³ per formula unit, formation energy −2336 kJ/mol

---

MnB4O16
Space group P-1 (No. 2), 42 atoms in the conventional cell
Cell: a = 7.192 Å, b = 7.311 Å, c = 11.409 Å, α = 78.60 °, β = 79.12 °, γ = 86.81 °
Mn ×2 at 0.1507 0.0183 0.7800
B ×2 at 0.7058 0.3464 0.6058
B ×2 at 0.4686 0.3214 0.8949
B ×2 at 0.5452 0.5931 0.7232
B ×2 at 0.7766 0.1714 0.8048
O ×2 at 0.7169 0.3134 0.4902
O ×2 at 0.6178 0.5079 0.6277
O ×2 at 0.4637 0.5020 0.8357
O ×2 at 0.3120 0.2641 0.9809
O ×2 at 0.6127 0.1962 0.8828
O ×2 at 0.9212 0.0858 0.8572
O ×2 at 0.7954 0.2193 0.6809
O ×2 at 0.5456 0.7836 0.7102
O ×2 at 0.9095 0.5378 0.8006
O ×2 at 0.1831 0.1377 0.4559
O ×2 at 0.3484 0.1517 0.6907
O ×2 at 0.2300 0.9038 0.8922
O ×2 at 0.1899 0.2659 0.7198
O ×2 at 0.0943 0.8916 0.6969
O ×2 at 0.6467 0.8731 0.5614
O ×2 at 0.9878 0.4590 0.1277
Volume 288.7 Å³ per formula unit, formation energy −2362 kJ/mol

---

MnB4O7
Space group Cmcm (No. 63), 48 atoms in the conventional cell
Cell: a = 10.847 Å, b = 6.615 Å, c = 5.167 Å
Mn ×4 at 0.0000 0.2228 0.7500
B ×8 at 0.8805 0.7975 0.7500
B ×8 at 0.7928 0.5000 0.0000
O ×4 at 0.0000 0.0971 0.2500
O ×8 at 0.2847 0.4744 0.7500
O ×16 at 0.1330 0.6783 0.5226
Volume 92.7 Å³ per formula unit, formation energy −3061 kJ/mol

## Relaxed crystal structures (±0.03 eV/atom)

### MnB4O16
Space group P-1 (No. 2), 42 atoms in the conventional cell
Cell: a = 6.571 Å, b = 6.624 Å, c = 13.471 Å, α = 91.09 °, β = 94.93 °, γ = 118.53 °
Mn ×2 at 0.7401 0.5690 0.6218
B ×2 at 0.1874 0.0731 0.6141
B ×2 at 0.2843 0.0721 0.8738
B ×2 at 0.1227 0.2794 0.7548
B ×2 at 0.4387 0.9541 0.7325
O ×2 at 0.0773 0.9594 0.5209
O ×2 at 0.1312 0.2228 0.6569
O ×2 at 0.1943 0.2033 0.8376
O ×2 at 0.2496 0.9992 0.9706
O ×2 at 0.4148 0.9974 0.8288
O ×2 at 0.1462 0.7834 0.2306
O ×2 at 0.3537 0.0176 0.6479
O ×2 at 0.2333 0.5487 0.7802
O ×2 at 0.7020 0.0232 0.7193
O ×2 at 0.6100 0.6870 0.5644
O ×2 at 0.8110 0.4136 0.5599
O ×2 at 0.7625 0.6517 0.7904
O ×2 at 0.9452 0.7458 0.7248
O ×2 at 0.6044 0.4440 0.7306
O ×2 at 0.3316 0.6754 0.7070
O ×2 at 0.8763 0.9134 0.9817
Volume 256.0 Å³ per formula unit, formation energy -1.121 eV/atom

### MnBO3
Space group C2/c (No. 15), 20 atoms in the conventional cell
Cell: a = 8.193 Å, b = 4.517 Å, c = 5.759 Å, β = 122.98 °
Mn ×4 at 0.2500 0.7500 0.5000
B ×4 at 0.0000 0.7363 0.7500
O ×8 at 0.1512 0.5871 0.7653
O ×4 at 0.5000 0.4569 0.2500
Volume 44.7 Å³ per formula unit, formation energy -2.370 eV/atom

### Mn2BO4
Space group P2_1/c (No. 14), 28 atoms in the conventional cell
Cell: a = 3.225 Å, b = 9.484 Å, c = 9.794 Å, β = 108.56 °
Mn ×4 at 0.1059 0.0985 0.3264
Mn ×4 at 0.7210 0.1167 0.9417
B ×4 at 0.4378 0.1716 0.6369
O ×4 at 0.8958 0.4909 0.6127
O ×4 at 0.6488 0.5323 0.8715
O ×4 at 0.3671 0.2526 0.0102
O ×4 at 0.5877 0.2389 0.7695
Volume 71.0 Å³ per formula unit, formation energy -2.348 eV/atom

### MnB2O4
Space group P2_1/c (No. 14), 56 atoms in the conventional cell
Cell: a = 7.069 Å, b = 7.429 Å, c = 8.752 Å, β = 94.07 °
Mn ×4 at 0.9971 0.7131 0.6262
Mn ×4 at 0.4686 0.7550 0.6442
B ×4 at 0.6983 0.6007 0.3797
B ×4 at 0.6889 0.4024 0.6153
B ×4 at 0.2070 0.9365 0.3691
B ×4 at 0.8179 0.9327 0.3622
O ×4 at 0.2214 0.7482 0.8064
O ×4 at 0.2302 0.5600 0.5329
O ×4 at 0.5109 0.6573 0.4219
O ×4 at 0.0108 0.5024 0.8293
O ×4 at 0.8331 0.7479 0.4181
O ×4 at 0.6746 0.9426 0.7159
O ×4 at 0.7047 0.5633 0.7126
O ×4 at 0.2623 0.9408 0.5318
Volume 57.3 Å³ per formula unit, formation energy -2.583 eV/atom